Crystal structure (computed, ±0.03 eV per atom)

### AgAsS
Space group Pnma (No. 62), 12 atoms in the conventional cell
Cell: a = 11.992 Å, b = 3.781 Å, c = 6.027 Å
Ag ×4; neighbours 3 S at 2.52–2.54 Å, 1 As at 2.57 Å
As ×4; neighbours 1 S at 2.21 Å, 2 As at 2.51 Å, 1 Ag at 2.57 Å
S ×4; neighbours 1 As at 2.21 Å, 3 Ag at 2.52–2.54 Å
Volume 68.3 Å³ per formula unit, formation energy -0.29 eV per formula unit


Crystal structures

AgAsS2
Space group C2/c (No. 15), 96 atoms in the conventional cell
Cell: a = 15.212 Å, b = 7.753 Å, c = 17.107 Å, β = 101.31 °
Ag ×4 at 0.5000 0.6169 0.7500; neighbours 6 S at 2.63–3.05 Å
Ag ×4 at 0.0000 0.6315 0.7500; neighbours 6 S at 2.57–3.15 Å
Ag ×8 at 0.8573 0.3848 0.5893; neighbours 5 S at 2.51–3.22 Å
Ag ×8 at 0.9332 0.8836 0.9210; neighbours 4 S at 2.52–2.86 Å
As ×8 at 0.7526 0.1369 0.7659; neighbours 3 S at 2.23–2.35 Å
As ×8 at 0.6729 0.3759 0.9212; neighbours 3 S at 2.25–2.29 Å
As ×8 at 0.9075 0.3736 0.9139; neighbours 3 S at 2.24–2.31 Å
S ×8 at 0.9981 0.5882 0.6007; neighbours 1 As at 2.24 Å, 3 Ag at 2.57–2.64 Å
S ×8 at 0.9298 0.0872 0.5870; neighbours 1 As at 2.25 Å, 4 Ag at 2.56–2.86 Å
S ×8 at 0.6269 0.8259 0.7220; neighbours 2 As at 2.31 Å, 3 Ag at 2.63–3.22 Å
S ×8 at 0.6430 0.3371 0.7856; neighbours 2 As at 2.29–2.35 Å, 2 Ag at 2.67–3.05 Å
S ×8 at 0.7833 0.0322 0.8895; neighbours 1 As at 2.23 Å, 2 Ag at 2.51 Å
S ×8 at 0.7068 0.0571 0.5730; neighbours 2 As at 2.29 Å, 1 Ag at 2.79 Å
Volume 82.4 Å³ per formula unit, formation energy -0.73 eV per formula unit

---

Ag6SbAsS6
Space group R3 (No. 146), 42 atoms in the conventional cell
Cell: a = 10.855 Å, c = 8.750 Å
Ag ×9 at 0.0614 0.7529 0.7421; neighbours 4 S at 2.44–3.11 Å
Ag ×9 at 0.7061 0.6242 0.5529; neighbours 3 S at 2.43–2.82 Å
Sb ×3 at 0.0000 0.0000 0.5277; neighbours 3 S at 2.45 Å
As ×3 at 0.0000 0.0000 0.0070; neighbours 3 S at 2.27 Å
S ×9 at 0.2182 0.4547 0.5488; neighbours 1 As at 2.27 Å, 3 Ag at 2.44–2.82 Å
S ×9 at 0.8736 0.0975 0.3847; neighbours 4 Ag at 2.43–3.11 Å, 1 Sb at 2.45 Å
Volume 297.6 Å³ per formula unit, formation energy -2.48 eV per formula unit